Polymorphs of Zr2Ni2In (calculated, ±3 kJ/mol)

1) P4/mbm, 84.9 Å³ per formula unit, relative energy 0.2 kJ/mol
   Zr: 6 Ni at 2.67–2.69 Å, 4 In at 3.13 Å, 7 Zr at 3.32–3.76 Å
   In: 4 Ni at 2.82 Å, 8 Zr at 3.13 Å, 2 In at 3.32 Å
   Ni: 1 Ni at 2.53 Å, 6 Zr at 2.67–2.69 Å, 2 In at 2.82 Å

2) P4_2/mnm, 84.8 Å³ per formula unit, relative energy 0.0 kJ/mol
   Zr: 6 Ni at 2.67 Å, 4 In at 3.12 Å, 7 Zr at 3.33–3.84 Å
   Zr: 6 Ni at 2.65–2.73 Å, 4 In at 3.15 Å, 7 Zr at 3.28–3.84 Å
   In: 4 Ni at 2.82 Å, 8 Zr at 3.12–3.15 Å, 2 In at 3.33 Å
   Ni: 1 Ni at 2.53 Å, 6 Zr at 2.65–2.73 Å, 2 In at 2.82 Å

---

Polymorphs of Zr2Ni2Sn (±7 meV/atom)

1) P4_2/mnm, 84.3 Å³ per formula unit, relative energy 0 meV/atom; a = 7.036 Å, c = 6.814 Å
   Zr (0.683, 0.683, 0.000): 6 Ni at 2.65–2.72 Å, 4 Sn at 3.09 Å, 7 Zr at 3.42–3.88 Å
   Zr (0.156, 0.844, 0.000): 6 Ni at 2.62–2.78 Å, 7 Zr at 3.09–3.88 Å, 4 Sn at 3.16 Å
   Ni (0.874, 0.874, 0.285): 2 Ni at 2.51–2.93 Å, 6 Zr at 2.62–2.78 Å, 2 Sn at 2.79 Å
   Sn (0.000, 0.500, 0.250): 4 Ni at 2.79 Å, 8 Zr at 3.09–3.16 Å, 2 Sn at 3.41 Å

2) P4/mbm, 84.6 Å³ per formula unit, relative energy 7 meV/atom; a = 7.044 Å, c = 3.409 Å
   Zr (0.830, 0.670, 0.500): 6 Ni at 2.66–2.70 Å, 4 Sn at 3.12 Å, 7 Zr at 3.38–3.70 Å
   Ni (0.125, 0.625, 0.000): 1 Ni at 2.50 Å, 6 Zr at 2.66–2.70 Å, 2 Sn at 2.78 Å
   Sn (0.500, 0.500, 0.000): 4 Ni at 2.78 Å, 8 Zr at 3.12 Å, 2 Sn at 3.41 Å

---

Polymorphs of Zr2P2O9 (±2 kcal/mol)

1) C2/m, 169.7 Å³ per formula unit, relative energy 1.0 kcal/mol
   Zr: 6 to 7 O at 2.00–2.31 Å
   P: 4 O at 1.50–1.56 Å
   O: 0 to 1 P at 1.50–1.56 Å, 1 to 3 Zr at 2.00–2.31 Å
2) Cmce, 170.4 Å³ per formula unit, relative energy 0.0 kcal/mol
   Zr: 7 O at 1.93–2.28 Å
   P: 4 O at 1.50–1.56 Å
   O: 0 to 1 P at 1.50–1.56 Å, 1 to 2 Zr at 1.93–2.28 Å

---

Polymorphs of Zr2P2SO12 (±7 meV/atom)

A) Cc, 257.1 Å³ per formula unit, relative energy 1 meV/atom
   Zr: 6 O at 1.99–2.21 Å
   P: 4 O at 1.52 Å
   S: 4 O at 1.46 Å
   O: 0 to 1 P at 1.52 Å, 1 Zr at 1.99–2.21 Å, 0 to 1 S at 1.46 Å
B) Pc, 245.7 Å³ per formula unit, relative energy 0 meV/atom
   Zr: 6 O at 1.99–2.19 Å
   P: 4 O at 1.52 Å
   S: 4 O at 1.45 Å
   O: 0 to 1 P at 1.52 Å, 1 Zr at 1.99–2.19 Å, 0 to 1 S at 1.45 Å

---

Polymorphs of Zr2Sn (±0.5 kcal/mol)

a) I4/mmm, 65.9 Å³ per formula unit, relative energy 0.0 kcal/mol; a = 3.704 Å, c = 9.601 Å
   Zr: 5 Sn at 3.05–3.24 Å, 9 Zr at 3.11–3.70 Å
   Sn: 10 Zr at 3.05–3.24 Å
b) Pmmn, 67.2 Å³ per formula unit, relative energy 14.0 kcal/mol; a = 5.249 Å, b = 9.649 Å, c = 5.305 Å
   Zr: 4 to 6 Sn at 2.94–3.27 Å, 10 to 12 Zr at 3.08–4.37 Å
   Sn: 9 Zr at 2.94–3.27 Å, 3 Sn at 3.17–3.25 Å
c) P2_1/m, 67.8 Å³ per formula unit, relative energy 18.1 kcal/mol; a = 8.373 Å, b = 5.245 Å, c = 12.522 Å, β = 99.5 °
   Zr: 2 to 5 Sn at 2.93–3.31 Å, 7 to 10 Zr at 3.00–4.27 Å
   Sn: 6 to 8 Zr at 2.93–3.31 Å, 2 to 6 Sn at 3.29–3.38 Å
d) P-62m, 66.7 Å³ per formula unit, relative energy 9.1 kcal/mol; a = 5.588 Å, c = 4.931 Å
   Zr: 4 to 6 Sn at 3.06–3.23 Å, 10 to 12 Zr at 3.13–4.37 Å
   Sn: 9 Zr at 3.06–3.23 Å, 3 Sn at 3.23 Å

---

Polymorphs of Zr2TcCu (±7 meV/atom)

1) P4/mmm, 69.1 Å³ per formula unit, relative energy 2 meV/atom
   Zr: 4 Cu at 2.82 Å, 4 Tc at 2.82 Å, 6 Zr at 3.23–3.31 Å
   Cu: 8 Zr at 2.82 Å, 4 Tc at 3.23 Å
   Tc: 8 Zr at 2.82 Å, 4 Cu at 3.23 Å, 2 Tc at 3.31 Å
2) Fm-3m, 69.5 Å³ per formula unit, relative energy 0 meV/atom
   Zr: 4 Tc at 2.83 Å, 4 Cu at 2.83 Å, 6 Zr at 3.26 Å
   Cu: 8 Zr at 2.83 Å, 6 Tc at 3.26 Å
   Tc: 8 Zr at 2.83 Å, 6 Cu at 3.26 Å